Relaxed crystal structures (calculated, machine-learned potential, ±0.7 kcal/mol per atom)

### Na2Al3TaSi2S4O24
Space group P1 (No. 1), 108 atoms in the conventional cell
Cell: a = 8.307 Å, b = 8.321 Å, c = 21.895 Å, α = 89.15 °, β = 88.86 °, γ = 60.06 °
Na: neighbours 5 to 7 O at 2.16–3.01 Å
Ta: neighbours 6 O at 1.82–2.19 Å
Al: neighbours 5 to 6 O at 1.72–2.25 Å
Si: neighbours 4 O at 1.57–1.72 Å
S: neighbours 4 O at 1.43–1.52 Å
O: neighbours 0 to 1 S at 1.43–1.52 Å, 0 to 1 Al at 1.72–2.25 Å, 0 to 1 Si at 1.57–1.72 Å, 0 to 2 Na at 2.16–3.01 Å, 0 to 1 Ta at 1.82–2.19 Å
Volume 437.1 Å³ per formula unit, formation energy -2013 kcal/mol

### Na14Al6Ta2Si9S3O48
Space group P1 (No. 1), 246 atoms in the conventional cell
Cell: a = 8.755 Å, b = 15.050 Å, c = 21.541 Å, α = 90.08 °, β = 90.10 °, γ = 90.09 °
Na: neighbours 5 to 8 O at 2.21–3.04 Å
Ta: neighbours 6 O at 1.83–2.17 Å
Al: neighbours 4 to 6 O at 1.73–2.27 Å
Si: neighbours 4 O at 1.58–1.70 Å
S: neighbours 4 O at 1.44–1.49 Å
O: neighbours 0 to 1 S at 1.44–1.49 Å, 0 to 1 Al at 1.73–2.27 Å, 0 to 4 Na at 2.21–3.04 Å, 0 to 1 Si at 1.58–1.70 Å, 0 to 1 Ta at 1.83–2.17 Å
Volume 946.1 Å³ per formula unit, formation energy -5188 kcal/mol

### Na14Al4Ta4Si11SO48
Space group P1 (No. 1), 246 atoms in the conventional cell
Cell: a = 8.817 Å, b = 15.288 Å, c = 21.451 Å, α = 89.85 °, β = 90.00 °, γ = 89.89 °
Na: neighbours 6 to 8 O at 2.26–3.04 Å
Ta: neighbours 6 O at 1.85–2.22 Å
Al: neighbours 5 to 6 O at 1.79–2.20 Å
Si: neighbours 4 O at 1.58–1.68 Å
S: neighbours 4 O at 1.45–1.51 Å
O: neighbours 0 to 1 S at 1.45–1.51 Å, 0 to 1 Al at 1.79–2.20 Å, 0 to 3 Na at 2.26–3.04 Å, 0 to 1 Si at 1.58–1.68 Å, 0 to 1 Ta at 1.85–2.22 Å
Volume 963.8 Å³ per formula unit, formation energy -5443 kcal/mol